# Polymorphs of GdHB2O5 (computed, from a machine-learned potential, ±6 kJ/mol)

A) Pc, 103.5 Å³ per formula unit, relative energy 130.5 kJ/mol
   Gd: 7 to 8 O at 2.21–2.68 Å
   B: 2 to 3 O at 1.25–1.46 Å
   H: 1 O at 0.97–1.00 Å
   O: 1 to 2 B at 1.25–1.46 Å, 1 to 2 Gd at 2.21–2.68 Å, 0 to 1 H at 0.97–1.00 Å
B) P2_1, 88.7 Å³ per formula unit, relative energy 0.0 kJ/mol
   Gd: 8 O at 2.22–2.58 Å
   B: 3 to 4 O at 1.34–1.54 Å
   H: 1 O at 0.97–1.00 Å
   O: 1 to 2 B at 1.34–1.54 Å, 1 to 2 Gd at 2.22–2.58 Å, 0 to 1 H at 0.97–1.00 Å

---

# Polymorphs of GdB3O6 (±1.5 kcal/mol)

a) C2/c, 96.5 Å³ per formula unit, energy above the lowest 7.2 kcal/mol; a = 9.634 Å, b = 7.975 Å, c = 6.221 Å, β = 126.1 °
   Gd: 10 O at 2.32–2.73 Å
   B: 3 to 4 O at 1.32–1.48 Å
   O: 1 to 2 B at 1.32–1.48 Å, 1 to 2 Gd at 2.32–2.73 Å
b) Pnma, 90.6 Å³ per formula unit, energy above the lowest 0.0 kcal/mol; a = 15.968 Å, b = 7.402 Å, c = 12.266 Å
   Gd: 8 to 11 O at 2.29–3.20 Å
   B: 4 O at 1.43–1.52 Å
   O: 1 to 3 B at 1.43–1.52 Å, 0 to 3 Gd at 2.29–3.20 Å